Crystal structure (calculated, ±0.9 kcal/mol per atom)

### UTeSe
Space group Pnma (No. 62), 12 atoms in the conventional cell
Cell: a = 7.794 Å, b = 4.344 Å, c = 9.119 Å
U ×4 at 0.2781 0.2500 0.1301; neighbours 4 Se at 2.89–2.94 Å, 5 Te at 3.25 Å
Te ×4 at 0.0310 0.2500 0.8406; neighbours 5 U at 3.25 Å
Se ×4 at 0.1446 0.2500 0.4311; neighbours 4 U at 2.89–2.94 Å
Volume 77.2 Å³ per formula unit, formation energy −94 kcal/mol